## Crystal structures (computed, ±0.05 eV/atom)

CeAu6
Space group C2/c (No. 15), 28 atoms in the conventional cell
Cell: a = 7.777 Å, b = 7.729 Å, c = 9.025 Å, β = 100.31 °
Ce ×4 at 0.0000 0.6859 0.7500; neighbours 18 Au at 3.13–3.97 Å
Au ×8 at 0.4002 0.5568 0.8635; neighbours 9 Au at 2.73–3.26 Å, 3 Ce at 3.19–3.97 Å
Au ×8 at 0.8024 0.4175 0.9191; neighbours 9 Au at 2.73–3.28 Å, 3 Ce at 3.13–3.21 Å
Au ×8 at 0.8550 0.3110 0.6270; neighbours 9 Au at 2.73–3.28 Å, 3 Ce at 3.23–3.77 Å
Volume 133.4 Å³ per formula unit, formation energy -0.403 eV/atom

CeAu3
Space group P6_3/mmc (No. 194), 8 atoms in the conventional cell
Cell: a = 6.437 Å, c = 4.716 Å
Ce ×2 at 0.3333 0.6667 0.7500; neighbours 12 Au at 3.11–3.22 Å, 8 Ce at 4.40–4.72 Å
Au ×6 at 0.1508 0.3017 0.2500; neighbours 6 Au at 2.90–2.91 Å, 4 Ce at 3.11–3.22 Å
Volume 84.5 Å³ per formula unit, formation energy -0.595 eV/atom

Ce2Au3Ga5
Space group P-4m2 (No. 115), 10 atoms in the conventional cell
Cell: a = 4.271 Å, c = 11.069 Å
Ce ×2 at 0.5000 0.0000 0.7498; neighbours 6 Au at 3.23–3.50 Å, 10 Ga at 3.29–3.50 Å, 4 Ce at 4.27 Å
Ga ×1 at 0.5000 0.5000 0.5000; neighbours 8 Ga at 2.59–3.02 Å, 4 Ce at 3.49 Å
Ga ×1 at 0.0000 0.0000 0.5000; neighbours 8 Ga at 2.59–3.02 Å, 4 Ce at 3.49 Å
Ga ×2 at 0.5000 0.0000 0.3680; neighbours 1 Au at 2.44 Å, 4 Ga at 2.59 Å, 4 Ce at 3.29 Å
Ga ×1 at 0.5000 0.5000 0.0000; neighbours 8 Au at 2.69–3.02 Å, 4 Ce at 3.50 Å
Au ×2 at 0.5000 0.0000 0.1480; neighbours 3 Ga at 2.44–2.69 Å, 2 Au at 2.69 Å, 4 Ce at 3.23 Å
Au ×1 at 0.0000 0.0000 0.0000; neighbours 4 Au at 2.69 Å, 4 Ga at 3.02 Å, 4 Ce at 3.50 Å
Volume 202.0 Å³ per formula unit, formation energy -0.585 eV/atom